# Mixtures of solids and their lowest-energy products at 0 K (calculated, machine-learned potential)

MnF2 + 3 AuF3 ⟶ Au3F8 + MnF3   -66 ± 10 kJ/mol
ThBr4 + Pb: no products of lower energy found
PrCl3 + Pb: no products of lower energy found
2 Tl2S + Ru ⟶ 4 Tl + RuS2   -34 ± 20 kJ/mol